## Relaxed crystal structure (computed, machine-learned potential, ±3 kJ/mol per atom)

### YP2O2
Space group P1 (No. 1), 20 atoms in the conventional cell
Cell: a = 7.056 Å, b = 7.443 Å, c = 7.595 Å, α = 73.10 °, β = 62.66 °, γ = 76.26 °
Y ×1 at 0.3064 0.2488 0.6499; neighbours 5 O at 2.14–2.29 Å, 1 P at 2.92 Å
Y ×1 at 0.6480 0.7661 0.0661; neighbours 3 O at 2.14–2.28 Å
Y ×1 at 0.8146 0.2313 0.1014; neighbours 5 O at 2.25–2.43 Å, 1 P at 2.90 Å
Y ×1 at 0.9943 0.6576 0.2623; neighbours 4 O at 2.21–2.70 Å, 2 P at 3.05–3.07 Å
P ×1 at 0.5153 0.4939 0.9296; neighbours 1 O at 1.63 Å, 2 P at 2.21–2.23 Å
P ×1 at 0.3016 0.3123 0.2098; neighbours 1 O at 1.61 Å, 2 P at 2.14–2.23 Å
P ×1 at 0.1933 0.8093 0.7600; neighbours 1 O at 1.57 Å, 2 P at 2.19–2.25 Å
P ×1 at 0.2658 0.0609 0.1508; neighbours 1 O at 1.62 Å, 2 P at 2.14–2.25 Å
P ×1 at 0.9484 0.0078 0.4171; neighbours 2 P at 2.15–2.25 Å, 2 Y at 2.90–3.05 Å
P ×1 at 0.9206 0.0113 0.7096; neighbours 1 O at 1.62 Å, 2 P at 2.15–2.25 Å
P ×1 at 0.3432 0.6750 0.4981; neighbours 1 O at 1.61 Å, 2 P at 2.19–2.25 Å
P ×1 at 0.5884 0.5014 0.6123; neighbours 2 P at 2.21–2.25 Å, 2 Y at 2.92–3.07 Å
O ×1 at 0.3789 0.6702 0.0418; neighbours 1 P at 1.63 Å, 2 Y at 2.28–2.46 Å
O ×1 at 0.4618 0.2505 0.3200; neighbours 1 P at 1.61 Å, 2 Y at 2.22–2.27 Å
O ×1 at 0.3633 0.9462 0.6972; neighbours 1 P at 1.57 Å, 1 Y at 2.14 Å
O ×1 at 0.1753 0.1871 0.9860; neighbours 1 P at 1.62 Å, 2 Y at 2.22–2.25 Å
O ×1 at 0.8146 0.9132 0.1474; neighbours 3 Y at 2.15–2.29 Å
O ×1 at 0.9614 0.1963 0.7527; neighbours 1 P at 1.62 Å, 2 Y at 2.28–2.43 Å
O ×1 at 0.1726 0.5455 0.5300; neighbours 1 P at 1.61 Å, 2 Y at 2.29–2.70 Å
O ×1 at 0.8322 0.5153 0.1578; neighbours 3 Y at 2.14–2.32 Å
Volume 84.1 Å³ per formula unit, formation energy -955 kJ/mol